Relaxed crystal structures (calculated, machine-learned potential, ±0.05 eV per atom)

TlSr2Cl5
Space group P2_1/c (No. 14), 32 atoms in the conventional cell
Cell: a = 8.890 Å, b = 7.786 Å, c = 12.547 Å, β = 90.08 °
Sr ×4 at 0.4984 0.5252 0.8226
Sr ×4 at 0.2502 0.5682 0.5057
Tl ×4 at 0.9878 0.5438 0.8333
Cl ×4 at 0.9646 0.6693 0.5897
Cl ×4 at 0.2865 0.3309 0.6833
Cl ×4 at 0.2725 0.8089 0.7819
Cl ×4 at 0.2841 0.9530 0.5023
Cl ×4 at 0.4615 0.1614 0.9007
Volume 217.1 Å³ per formula unit, formation energy -19.55 eV per formula unit

---

Cs3GaO3
Space group P2_13 (No. 198), 28 atoms in the conventional cell
Cell: a = 9.090 Å
Cs ×4 at 0.0138 0.0138 0.0138
Cs ×4 at 0.2211 0.2789 0.7211
Cs ×4 at 0.2450 0.7450 0.7550
Ga ×4 at 0.9636 0.0364 0.5364
O ×12 at 0.0114 0.2027 0.4430
Volume 187.7 Å³ per formula unit, formation energy -12.07 eV per formula unit

---

LiBiSi3O8
Space group C2/c (No. 15), 104 atoms in the conventional cell
Cell: a = 8.072 Å, b = 12.764 Å, c = 13.317 Å, β = 98.97 °
Li ×8 at 0.2879 0.6685 0.8110
Si ×8 at 0.7603 0.4051 0.8245
Si ×8 at 0.6617 0.6134 0.8958
Si ×8 at 0.1386 0.4577 0.8898
Bi ×8 at 0.9809 0.7152 0.5582
O ×8 at 0.9949 0.1766 0.8917
O ×8 at 0.9448 0.4221 0.8943
O ×8 at 0.1963 0.6684 0.6629
O ×8 at 0.7921 0.4120 0.7083
O ×8 at 0.1834 0.7945 0.8510
O ×8 at 0.1544 0.5828 0.8939
O ×8 at 0.6344 0.4953 0.8504
O ×8 at 0.2422 0.6048 0.4853
Volume 169.4 Å³ per formula unit, formation energy -34.55 eV per formula unit

---

LiVSe2
Space group P-3m1 (No. 164), 4 atoms in the conventional cell
Cell: a = 3.625 Å, c = 6.313 Å
Li ×1 at 0.0000 0.0000 0.5000
V ×1 at 0.0000 0.0000 0.0000
Se ×2 at 0.3333 0.6667 0.2341
Volume 71.8 Å³ per formula unit, formation energy -4.39 eV per formula unit
Same arrangement of atoms: CrVSe2, LiTiS2, LiHfSe2, CrTiS2

---

H3F2
Space group P1 (No. 1), 10 atoms in the conventional cell
Cell: a = 4.236 Å, b = 4.258 Å, c = 6.992 Å, α = 87.76 °, β = 87.95 °, γ = 68.94 °
H ×1 at 0.2272 0.6834 0.1967
H ×1 at 0.2679 0.1647 0.2324
H ×1 at 0.7585 0.2895 0.5003
H ×1 at 0.5749 0.3380 0.5231
H ×1 at 0.8350 0.7402 0.7599
H ×1 at 0.3159 0.7862 0.7978
F ×1 at 0.1664 0.5167 0.1372
F ×1 at 0.3187 0.9511 0.2953
F ×1 at 0.0562 0.6721 0.7041
F ×1 at 0.4794 0.8582 0.8532
Volume 58.8 Å³ per formula unit, formation energy -6.62 eV per formula unit

---

LiAlB4
Space group Pbam (No. 55), 24 atoms in the conventional cell
Cell: a = 5.880 Å, b = 11.296 Å, c = 3.311 Å
Li ×4 at 0.3727 0.6502 0.5000
Al ×4 at 0.8572 0.5921 0.5000
B ×4 at 0.0169 0.6969 0.0000
B ×4 at 0.1164 0.5504 0.0000
B ×4 at 0.6314 0.5295 0.0000
B ×4 at 0.6993 0.6862 0.0000
Volume 55.0 Å³ per formula unit, formation energy -0.34 eV per formula unit